## Relaxed crystal structures (calculated, ±3 kJ/mol per atom)

### KZnI3O2
Space group P2_12_12_1 (No. 19), 28 atoms in the conventional cell
Cell: a = 7.794 Å, b = 8.984 Å, c = 13.727 Å
K ×4; neighbours 2 O at 3.23–3.27 Å, 6 I at 3.47–3.58 Å
Zn ×4; neighbours 3 I at 2.51–2.54 Å
I ×4; neighbours 1 Zn at 2.52 Å, 2 K at 3.47–3.58 Å
I ×4; neighbours 1 Zn at 2.54 Å, 2 K at 3.55–3.57 Å
I ×4; neighbours 1 Zn at 2.51 Å, 2 K at 3.54 Å
O ×4; neighbours 1 O at 1.21 Å, 1 K at 3.27 Å
O ×4; neighbours 1 O at 1.21 Å, 1 K at 3.23 Å
Volume 240.3 Å³ per formula unit, formation energy -515 kJ/mol

### KPr6OsI10
Space group Pnma (No. 62), 72 atoms in the conventional cell
Cell: a = 15.281 Å, b = 13.373 Å, c = 14.055 Å
K ×4; neighbours 5 I at 3.57–3.88 Å
Pr ×8; neighbours 5 I at 3.16–3.39 Å
Pr ×4; neighbours 5 I at 3.20–3.42 Å
Pr ×8; neighbours 5 I at 3.17–3.33 Å
Pr ×4; neighbours 5 I at 3.20–3.37 Å
Os ×4
I ×8; neighbours 4 Pr at 3.23–3.27 Å
I ×8; neighbours 3 Pr at 3.16–3.33 Å
I ×8; neighbours 3 Pr at 3.20–3.39 Å, 1 K at 3.88 Å
I ×4; neighbours 3 Pr at 3.20–3.37 Å, 1 K at 3.87 Å
I ×4; neighbours 3 Pr at 3.20–3.42 Å
I ×8; neighbours 2 Pr at 3.17–3.20 Å, 1 K at 3.57 Å
Volume 718.1 Å³ per formula unit, formation energy -2394 kJ/mol